## Relaxed crystal structure (computed, machine-learned potential, ±3 kJ/mol per atom)

Ba2MgNb6N2O14
Space group Pm (No. 6), 25 atoms in the conventional cell
Cell: a = 9.089 Å, b = 4.007 Å, c = 9.671 Å, β = 100.59 °
Ba ×1 at 0.8057 0.5000 0.8171
Ba ×1 at 0.1728 0.0000 0.1081
Mg ×1 at 0.6785 0.0000 0.1094
Nb ×1 at 0.9144 0.5000 0.2756
Nb ×1 at 0.7232 0.0000 0.4679
Nb ×1 at 0.5231 0.5000 0.2748
Nb ×1 at 0.4622 0.0000 0.7739
Nb ×1 at 0.2738 0.5000 0.5402
Nb ×1 at 0.1062 0.0000 0.7095
N ×1 at 0.2861 0.0000 0.5953
N ×1 at 0.1077 0.5000 0.3833
O ×1 at 0.0069 0.0000 0.8630
O ×1 at 0.8580 0.0000 0.2800
O ×1 at 0.9276 0.0000 0.5795
O ×1 at 0.7515 0.5000 0.4264
O ×1 at 0.6752 0.5000 0.1477
O ×1 at 0.6340 0.0000 0.6192
O ×1 at 0.5544 0.0000 0.2724
O ×1 at 0.6466 0.0000 0.9061
O ×1 at 0.3509 0.5000 0.1477
O ×1 at 0.4690 0.5000 0.7411
O ×1 at 0.4363 0.5000 0.4404
O ×1 at 0.3153 0.0000 0.8773
O ×1 at 0.1347 0.5000 0.7021
O ×1 at 0.9612 0.5000 0.1001
Volume 346.2 Å³ per formula unit, formation energy -6427 kJ/mol